Crystal structures of Na4FeO3 (calculated, machine-learned potential, ±7 meV/atom)

a) Cc, 117.4 Å³ per formula unit, energy above the lowest 0 meV/atom
   Na: 3 to 4 O at 2.20–2.58 Å
   Fe: 3 O at 1.87–1.89 Å
   O: 1 Fe at 1.87–1.89 Å, 5 Na at 2.20–2.58 Å
b) P2_1/c, 116.2 Å³ per formula unit, energy above the lowest 2 meV/atom
   Na: 3 to 5 O at 2.19–2.88 Å
   Fe: 3 O at 1.86–1.90 Å
   O: 1 Fe at 1.86–1.90 Å, 5 to 6 Na at 2.19–2.88 Å

---

Crystal structures of Na3FeO4 (±1.2 kcal/mol)

a) Pmn2_1, 100.4 Å³ per formula unit, relative energy 5.4 kcal/mol
   Na: 6 O at 2.26–2.80 Å
   Fe: 4 O at 1.71–1.75 Å
   O: 1 Fe at 1.71–1.75 Å, 4 to 5 Na at 2.26–2.80 Å
b) C2/m, 88.1 Å³ per formula unit, relative energy 0.0 kcal/mol
   Na: 6 O at 2.21–2.84 Å
   Fe: 6 O at 1.77–2.03 Å
   O: 1 to 3 Fe at 1.77–2.03 Å, 3 to 5 Na at 2.21–2.84 Å
c) P2/c, 87.5 Å³ per formula unit, relative energy 2.7 kcal/mol
   Na: 6 O at 2.21–2.68 Å
   Fe: 6 O at 1.79–2.00 Å
   O: 1 to 2 Fe at 1.79–2.00 Å, 4 to 5 Na at 2.21–2.68 Å

---

Relaxed crystal structure (±3 kJ/mol per atom)

Fe2O3
Space group Pbca (No. 61), 40 atoms in the conventional cell
Cell: a = 5.032 Å, b = 5.274 Å, c = 14.690 Å
Fe ×8 at 0.0003 0.8077 0.5715
Fe ×8 at 0.0016 0.2519 0.6807
O ×8 at 0.8577 0.8831 0.7034
O ×8 at 0.8490 0.1663 0.5504
O ×8 at 0.8015 0.0323 0.8761
Volume 48.7 Å³ per formula unit, formation energy -817 kJ/mol

---

Reactions of solids, 0 K

Fe2O3 + 2 Na2O → Na4Fe2O5
Formation energies (kJ/mol): Fe2O3 -830; Na2O -414; Na4Fe2O5 -1847.
ΔE = 1×(-1847) − 1×(-830) − 2×(-414) = -189 ± 18 kJ/mol

AlCl3 + TeCl4 → AlTeCl7
Formation energies (kJ/mol): AlCl3 -711; TeCl4 -327; AlTeCl7 -1054.
ΔE = 1×(-1054) − 1×(-711) − 1×(-327) = -16 ± 30 kJ/mol

Na2O + 2 CoO → Na2Co2O3
Formation energies (kJ/mol): Na2O -414.0; CoO -232.4; Na2Co2O3 -920.1.
ΔE = 1×(-920.1) − 1×(-414.0) − 2×(-232.4) ≈ -41 ± 11 kJ/mol

2 RuO2 + Tl2O3 → Tl2Ru2O7
Formation energies (kJ/mol): RuO2 -310; Tl2O3 -409; Tl2Ru2O7 -1010.
ΔE = 1×(-1010) − 2×(-310) − 1×(-409) = 19 ± 18 kJ/mol

3 B2O3 + K2O → 2 KB3O5
Formation energies (kJ/mol): B2O3 -1295; K2O -350; KB3O5 -2356.
ΔE = 2×(-2356) − 3×(-1295) − 1×(-350) = -477 ± 30 kJ/mol

SbF5 + ClF3 → SbClF8
Formation energies (kJ/mol): SbF5 -1347; ClF3 -213; SbClF8 -1629.
ΔE = 1×(-1629) − 1×(-1347) − 1×(-213) = -69 ± 7 kJ/mol

3 MgCl2 + 4 LiCl → Li4Mg3Cl10
Formation energies (kJ/mol): MgCl2 -643.6; LiCl -410.0; Li4Mg3Cl10 -3572.1.
ΔE = 1×(-3572.1) − 3×(-643.6) − 4×(-410.0) ≈ -1 ± 12 kJ/mol

SnF4 + EuF3 → EuSnF7
Formation energies (kJ/mol): SnF4 -1245.8; EuF3 -1608.7; EuSnF7 -2914.3.
ΔE = 1×(-2914.3) − 1×(-1245.8) − 1×(-1608.7) ≈ -60 ± 6 kJ/mol

2 Mn3N2 + Ca3N2 → 3 CaMn2N2
Formation energies (kJ/mol): Mn3N2 -170.09; Ca3N2 -406.76; CaMn2N2 -244.50.
ΔE = 3×(-244.50) − 2×(-170.09) − 1×(-406.76) ≈ 13 ± 50 kJ/mol

XeF6 + HF → XeHF7
Formation energies (kJ/mol): XeF6 -335; HF -316; XeHF7 -633.
ΔE = 1×(-633) − 1×(-335) − 1×(-316) = 18 ± 30 kJ/mol

---

Q6Fe2O5 in Cm (No. 8): Q = K, Rb and Cs

| compound | a (Å) | b (Å) | c (Å) | β (°) | volume per formula unit (Å³) | energy of formation (kJ/mol) |
| --- | --- | --- | --- | --- | --- | --- |
| K6Fe2O5 | 6.860 | 11.356 | 6.594 | 92.9 | 256.5 | -1856 |
| Rb6Fe2O5 | 7.138 | 11.736 | 6.870 | 94.6 | 286.8 | -1812 |
| Cs6Fe2O5 | 7.383 | 12.218 | 7.245 | 95.5 | 325.3 | -1837 |

---

Relaxed crystal structures (±0.7 kcal/mol per atom)

Rb8Fe2O7
Space group P2_1/c (No. 14), 34 atoms in the conventional cell
Cell: a = 6.923 Å, b = 17.278 Å, c = 6.869 Å, β = 118.95 °
Rb ×4; neighbours 6 O at 2.80–3.76 Å
Rb ×4; neighbours 6 O at 2.74–3.60 Å
Rb ×4; neighbours 4 O at 2.68–2.79 Å
Rb ×4; neighbours 5 O at 2.76–3.04 Å
Fe ×4; neighbours 4 O at 1.88–1.94 Å
O ×4; neighbours 1 Fe at 1.89 Å, 5 Rb at 2.68–2.89 Å
O ×4; neighbours 1 Fe at 1.88 Å, 7 Rb at 2.79–3.76 Å
O ×4; neighbours 1 Fe at 1.89 Å, 7 Rb at 2.77–3.60 Å
O ×2; neighbours 2 Fe at 1.94 Å, 4 Rb at 2.76–2.85 Å
Volume 359.5 Å³ per formula unit, formation energy -607 kcal/mol

Rb2Fe2S3O12
Space group P2_13 (No. 198), 76 atoms in the conventional cell
Cell: a = 10.033 Å
Rb ×4; neighbours 15 O at 2.91–3.73 Å
Rb ×4; neighbours 15 O at 2.93–3.35 Å
Fe ×4; neighbours 6 O at 2.09–2.12 Å
Fe ×4; neighbours 6 O at 2.10–2.13 Å
S ×12; neighbours 4 O at 1.46 Å
O ×12; neighbours 1 S at 1.48 Å, 1 Fe at 2.10 Å, 2 Rb at 2.91–3.35 Å
O ×12; neighbours 1 S at 1.48 Å, 1 Fe at 2.12 Å, 3 Rb at 3.12–3.25 Å
O ×12; neighbours 1 S at 1.47 Å, 1 Fe at 2.13 Å, 3 Rb at 3.03–3.52 Å
O ×12; neighbours 1 S at 1.46 Å, 1 Fe at 2.09 Å, 2 Rb at 2.93–3.73 Å
Volume 252.5 Å³ per formula unit, formation energy -806 kcal/mol

RbFeSe2O8
Space group P321 (No. 150), 12 atoms in the conventional cell
Cell: a = 5.082 Å, c = 8.329 Å
Rb ×1; neighbours 12 O at 3.02–3.26 Å
Fe ×1; neighbours 6 O at 2.00 Å
Se ×2; neighbours 4 O at 1.61–1.64 Å
O ×2; neighbours 1 Se at 1.61 Å, 3 Rb at 3.02 Å
O ×6; neighbours 1 Se at 1.64 Å, 1 Fe at 2.00 Å, 1 Rb at 3.26 Å
Volume 186.3 Å³ per formula unit, formation energy -333 kcal/mol

RbFeSe2O7
Space group R-3m (No. 166), 66 atoms in the conventional cell
Cell: a = 5.411 Å, c = 39.821 Å
Rb ×3; neighbours 12 O at 3.03–3.15 Å
Rb ×3; neighbours 12 O at 3.18 Å
Fe ×6; neighbours 6 O at 1.95–2.07 Å
Se ×6; neighbours 4 O at 1.60–1.64 Å
Se ×6; neighbours 3 O at 1.70 Å
O ×18; neighbours 1 Se at 1.64 Å, 1 Fe at 2.07 Å, 1 Rb at 3.03 Å
O ×18; neighbours 1 Se at 1.70 Å, 1 Fe at 1.95 Å, 2 Rb at 3.18 Å
O ×6; neighbours 1 Se at 1.60 Å, 3 Rb at 3.15 Å
Volume 168.3 Å³ per formula unit, formation energy -334 kcal/mol

Sr4Fe3ReO12
Space group Im-3m (No. 229), 40 atoms in the conventional cell
Cell: a = 7.832 Å
Sr ×8; neighbours 12 O at 2.77 Å
Fe ×6; neighbours 6 O at 1.96–2.06 Å
Re ×2; neighbours 6 O at 1.86 Å
O ×12; neighbours 2 Fe at 1.96 Å, 4 Sr at 2.77 Å
O ×12; neighbours 1 Re at 1.86 Å, 1 Fe at 2.06 Å, 4 Sr at 2.77 Å
Volume 240.2 Å³ per formula unit, formation energy -1107 kcal/mol

Sr2FeReO6
Space group I4/m (No. 87), 20 atoms in the conventional cell
Cell: a = 5.523 Å, c = 7.898 Å
Sr ×4; neighbours 12 O at 2.61–2.96 Å
Fe ×2; neighbours 6 O at 2.00 Å
Re ×2; neighbours 6 O at 1.94 Å
O ×4; neighbours 1 Re at 1.94 Å, 1 Fe at 2.01 Å, 4 Sr at 2.76 Å
O ×8; neighbours 1 Re at 1.94 Å, 1 Fe at 2.00 Å, 4 Sr at 2.61–2.96 Å
Volume 120.4 Å³ per formula unit, formation energy -558 kcal/mol

---

Average Na voltages between lowest structures, 0 K (±0.2 V)

| composition without Na | step | Na per unit of it | voltage against Na metal (V) |
| --- | --- | --- | --- |
| FeVO4 | FeVO4 to NaFe3V3O12 | 0 to 0.33 | 2.85 |
| Fe2As3O12 | Na3Fe2As3O12 to Na7Fe4As6O24 | 3 to 3.5 | 1.87 |

---

Average Li voltages between lowest structures, 0 K (±0.16 V)

| composition without Li | step | Li per unit of it | voltage against Li metal (V) |
| --- | --- | --- | --- |
| Fe2O3 | Fe2O3 to LiFe8O12 | 0 to 0.25 | 2.19 |
| Fe2O3 | LiFe8O12 to LiFe2O3 | 0.25 to 1 | 1.82 |
| Fe2P3O10 | Fe2P3O10 to LiFe2P3O10 | 0 to 1 | 3.59 |

---

Reactions of solids, 0 K

2 Fe2O3 + As2O5 = Fe4As2O11   -89 ± 30 kJ/mol
P2O5 + 2 HfO2 = Hf2P2O9   -273 ± 20 kJ/mol
UO3 + H2O = UH2O4   -8 ± 20 kJ/mol
HfS2 + Y2S3 = Y2HfS5   -16 ± 18 kJ/mol
3 ZnSe + Na2Se = Na2Zn3Se4   41 ± 30 kJ/mol
CsI + BaI2 = CsBaI3   2 ± 4 kJ/mol
3 Li2O + Au2O3 = 2 Li3AuO3   -227 ± 20 kJ/mol
2 RbI + NdI3 = Rb2NdI5   -70 ± 6 kJ/mol
2 Li3N + NH3 = 3 Li2HN   -193 ± 40 kJ/mol
2 SbBr3 + 3 CsBr = Cs3Sb2Br9   -93 ± 10 kJ/mol

---

Average Li voltages between lowest structures, 0 K (±0.13 V)

Fe3O4: step Fe3O4 to LiFe3O4; Li per unit of it 0 to 1; voltage against Li metal 1.81 V.